## Na polymorphs (calculated, ±0.15 kcal/mol)

a) Cmcm, 37.3 Å³ per formula unit, energy above the lowest 0.0 kcal/mol
   Na: 12 Na at 3.73–3.76 Å

b) I-43m, 37.5 Å³ per formula unit, energy above the lowest 0.3 kcal/mol
   Na: 16 Na at 4.03 Å
   Na: 10 Na at 3.65–4.04 Å
   Na: 11 Na at 3.39–4.03 Å
   Na: 12 Na at 3.50–3.93 Å

c) Cmcm, 37.1 Å³ per formula unit, energy above the lowest 0.0 kcal/mol
   Na: 12 Na at 3.73–3.75 Å
   Na: 12 Na at 3.73–3.75 Å

d) P1, 36.8 Å³ per formula unit, energy above the lowest 0.0 kcal/mol
   Na: 8 Na at 3.62 Å
   Na: 8 Na at 3.62 Å
   Na: 8 Na at 3.62 Å
   Na: 8 Na at 3.62 Å
   Na: 8 Na at 3.62–3.64 Å
   Na: 8 Na at 3.62–3.64 Å
   Na: 8 Na at 3.63 Å
   Na: 8 Na at 3.62 Å

e) P6_3/mmc, 37.1 Å³ per formula unit, energy above the lowest 0.0 kcal/mol
   Na: 12 Na at 3.74 Å
   Na: 12 Na at 3.74 Å

f) Pm-3n, 37.5 Å³ per formula unit, energy above the lowest 0.4 kcal/mol
   Na: 12 Na at 3.74 Å
   Na: 14 Na at 3.35–4.10 Å

g) Pm-3m, 38.9 Å³ per formula unit, energy above the lowest 2.8 kcal/mol
   Na: 6 Na at 3.39 Å

h) Im-3m, 37.3 Å³ per formula unit, energy above the lowest 0.0 kcal/mol
   Na: 8 Na at 3.64 Å